Relaxed crystal structure (calculated, ±0.04 eV/atom)

Rb2LiPuCl4O2
Space group C2/m (No. 12), 20 atoms in the conventional cell
Cell: a = 13.712 Å, b = 7.869 Å, c = 4.657 Å, β = 94.13 °
Rb ×4 at 0.2314 0.0000 0.3764; neighbours 1 O at 2.83 Å, 6 Cl at 3.28–3.36 Å
Li ×2 at 0.0000 0.0000 0.0000; neighbours 4 Cl at 2.44 Å
Pu ×2 at 0.5000 0.0000 0.0000; neighbours 2 O at 1.79 Å, 4 Cl at 2.83 Å
Cl ×8 at 0.3888 0.2836 0.1602; neighbours 1 Li at 2.44 Å, 1 Pu at 2.83 Å, 3 Rb at 3.28–3.36 Å
O ×4 at 0.0836 0.5000 0.3133; neighbours 1 Pu at 1.79 Å, 1 Rb at 2.83 Å
Volume 250.6 Å³ per formula unit, formation energy -2.338 eV/atom